Lowest-energy products of mixtures of solids, 0 K (calculated)

FeF2 + NdF3: no products of lower energy found
SiF4 + RhF3: no products of lower energy found
3 VCl5 + 5 Ac → 3 V + 5 AcCl3   -38.83 ± 0.5 eV
Rh2S3 + Y2S3: no products of lower energy found
GaBr3 + AsBr3: no products of lower energy found
PmCl3 + OsCl4: no products of lower energy found
HoBr3 + RbBr: no products of lower energy found
PaCl5 + RhCl3: no products of lower energy found


TbF3 + In: no products of lower energy found
3 H2Se + Nd2Se3 → 3 H2 + 2 Se + 2 NdSe2   -12 ± 17 kcal/mol
CeBr3 + TcBr4: no products of lower energy found
CdF2 + 2 BF3 → CdB2F8   -22 ± 1.8 kcal/mol


LaN + Mg3N2: no products of lower energy found
LuBr3 + ScBr3: no products of lower energy found
Fe2O3 + Y2O3 -> 2 YFeO3   -11 ± 4 kcal/mol
Dy2O3 + Tl2O3: no products of lower energy found
3 Rh2Se3 + 8 Ti -> 2 TiRh3 + 3 Ti2Se3   -401 ± 20 kcal/mol
H2O + Np2O5: no products of lower energy found
Er2O3 + Ho: no products of lower energy found
3 ReS2 + 4 Tm -> 3 Re + 2 Tm2S3   -418 ± 10 kcal/mol
PmCl3 + AgCl: no products of lower energy found
2 BiI3 + 3 Ca -> 2 Bi + 3 CaI2   -312 ± 5 kcal/mol